# Relaxed crystal structures (calculated, ±0.03 eV per atom)

### K4CdV5ClO15
Space group P4 (No. 75), 26 atoms in the conventional cell
Cell: a = 9.086 Å, c = 5.263 Å
K ×4 at 0.8263 0.6659 0.4232; neighbours 8 O at 2.72–3.44 Å, 1 Cl at 3.37 Å
V ×4 at 0.3554 0.1157 0.8952; neighbours 4 O at 1.64–1.80 Å
V ×1 at 0.0000 0.0000 0.8608; neighbours 5 O at 1.59–1.86 Å
Cd ×1 at 0.5000 0.5000 0.8403; neighbours 4 O at 2.23 Å, 2 Cl at 2.55–2.72 Å
Cl ×1 at 0.5000 0.5000 0.3242; neighbours 2 Cd at 2.55–2.72 Å, 4 K at 3.37 Å
O ×4 at 0.1924 0.0452 0.7651; neighbours 2 V at 1.75–1.86 Å, 2 K at 2.97–3.19 Å
O ×4 at 0.6465 0.8902 0.2066; neighbours 1 V at 1.64 Å, 3 K at 2.82–3.11 Å
O ×4 at 0.2889 0.6231 0.7955; neighbours 1 V at 1.67 Å, 1 Cd at 2.23 Å, 2 K at 2.72–3.44 Å
O ×2 at 0.0000 0.5000 0.7715; neighbours 2 V at 1.80 Å, 2 K at 2.85 Å
O ×1 at 0.0000 0.0000 0.1629; neighbours 1 V at 1.59 Å
Volume 434.5 Å³ per formula unit, formation energy -60.82 eV per formula unit

### LiNiSi2O6
Space group C222 (No. 21), 20 atoms in the conventional cell
Cell: a = 5.283 Å, b = 9.176 Å, c = 5.467 Å
Li ×2 at 0.5000 0.5000 0.0000; neighbours 4 O at 1.92 Å
Si ×4 at 0.7500 0.2500 0.6662; neighbours 4 O at 1.61 Å
Ni ×2 at 0.5000 0.0000 0.0000; neighbours 4 O at 1.83 Å
O ×4 at 0.5000 0.2615 0.5000; neighbours 2 Si at 1.61 Å
O ×8 at 0.7377 0.1051 0.8338; neighbours 1 Si at 1.62 Å, 1 Ni at 1.83 Å, 1 Li at 1.92 Å
Volume 132.5 Å³ per formula unit, formation energy -24.14 eV per formula unit

### TlInS2
Space group P1 (No. 1), 4 atoms in the conventional cell
Cell: a = 3.864 Å, b = 4.953 Å, c = 5.907 Å, α = 100.70 °, β = 99.15 °, γ = 106.03 °
Tl ×1 at 0.9855 0.7461 0.8335; neighbours 4 S at 3.00–3.29 Å
In ×1 at 0.7842 0.2794 0.2022; neighbours 5 S at 2.76–3.45 Å
S ×1 at 0.3406 0.1950 0.5226; neighbours 1 S at 2.09 Å, 2 In at 2.76–2.81 Å, 2 Tl at 3.16–3.29 Å
S ×1 at 0.3898 0.7795 0.4417; neighbours 1 S at 2.09 Å, 3 In at 2.84–3.45 Å, 2 Tl at 3.00–3.06 Å
Volume 104.1 Å³ per formula unit, formation energy -0.71 eV per formula unit

### Mg2Fe3TiS8
Space group R-3m (No. 166), 42 atoms in the conventional cell
Cell: a = 7.115 Å, c = 16.940 Å
Mg ×6 at 0.6667 0.3333 0.4588; neighbours 4 S at 2.39 Å
Ti ×3 at 0.6667 0.3333 0.8333; neighbours 6 S at 2.43 Å
Fe ×9 at 0.3333 0.1667 0.6667; neighbours 6 S at 2.34 Å
S ×18 at 0.3036 0.1518 0.4084; neighbours 2 Fe at 2.34 Å, 1 Mg at 2.39 Å, 1 Ti at 2.43 Å
S ×6 at 0.0000 0.0000 0.7337; neighbours 3 Fe at 2.35 Å, 1 Mg at 2.39 Å
Volume 247.6 Å³ per formula unit, formation energy -12.52 eV per formula unit